## Crystal structures (computed, machine-learned potential, ±3 kJ/mol per atom)

MgMn6O4F8
Space group P1 (No. 1), 19 atoms in the conventional cell
Cell: a = 5.196 Å, b = 5.610 Å, c = 7.788 Å, α = 89.77 °, β = 85.83 °, γ = 84.30 °
Mg ×1 at 0.0287 0.6355 0.8139
Mn ×1 at 0.5248 0.5133 0.0210
Mn ×1 at 0.5578 0.7576 0.6418
Mn ×1 at 0.4588 0.1969 0.3388
Mn ×1 at 0.8171 0.1994 0.6197
Mn ×1 at 0.0112 0.7029 0.3351
Mn ×1 at 0.0335 0.0740 0.9933
O ×1 at 0.8347 0.9674 0.7819
O ×1 at 0.7334 0.4610 0.7743
O ×1 at 0.7091 0.9736 0.4522
O ×1 at 0.2955 0.4539 0.2406
F ×1 at 0.7406 0.4483 0.4438
F ×1 at 0.8659 0.6973 0.0705
F ×1 at 0.7095 0.2003 0.1378
F ×1 at 0.2182 0.1773 0.5369
F ×1 at 0.3218 0.8025 0.8863
F ×1 at 0.1957 0.6654 0.5802
F ×1 at 0.2302 0.9656 0.2139
F ×1 at 0.2272 0.3475 0.8930
Volume 225.3 Å³ per formula unit, formation energy -4852 kJ/mol

MgMn6O10F2
Space group P1 (No. 1), 19 atoms in the conventional cell
Cell: a = 5.610 Å, b = 5.831 Å, c = 7.426 Å, α = 106.46 °, β = 98.56 °, γ = 113.66 °
Mg ×1 at 0.3429 0.0261 0.8307
Mn ×1 at 0.3033 0.5383 0.8582
Mn ×1 at 0.6984 0.9807 0.6484
Mn ×1 at 0.3433 0.9700 0.3055
Mn ×1 at 0.6579 0.5422 0.1974
Mn ×1 at 0.0054 0.4648 0.4693
Mn ×1 at 0.9600 0.0001 0.9971
O ×1 at 0.3574 0.6992 0.6643
O ×1 at 0.0344 0.6869 0.3215
O ×1 at 0.7488 0.1482 0.9241
O ×1 at 0.9159 0.8487 0.7300
O ×1 at 0.2093 0.8495 0.0261
O ×1 at 0.5852 0.8191 0.3861
O ×1 at 0.6324 0.2990 0.3273
O ×1 at 0.9772 0.2920 0.6540
O ×1 at 0.2913 0.3167 0.0057
O ×1 at 0.6745 0.7117 0.0087
F ×1 at 0.0800 0.1733 0.2786
F ×1 at 0.4445 0.1455 0.6168
Volume 203.6 Å³ per formula unit, formation energy -3902 kJ/mol

MgMn4O4F4
Space group P1 (No. 1), 13 atoms in the conventional cell
Cell: a = 5.049 Å, b = 5.151 Å, c = 6.026 Å, α = 80.07 °, β = 87.64 °, γ = 84.66 °
Mg ×1 at 0.7350 0.4667 0.9162
Mn ×1 at 0.6674 0.0004 0.7050
Mn ×1 at 0.2532 0.0419 0.1788
Mn ×1 at 0.7900 0.5292 0.3618
Mn ×1 at 0.2616 0.5060 0.6444
O ×1 at 0.9352 0.3057 0.1821
O ×1 at 0.4355 0.2541 0.8778
O ×1 at 0.0852 0.7152 0.3960
O ×1 at 0.5757 0.6755 0.5968
F ×1 at 0.4845 0.2512 0.4142
F ×1 at 0.9569 0.2796 0.6890
F ×1 at 0.5572 0.7358 0.0885
F ×1 at 0.0001 0.7389 0.8423
Volume 153.6 Å³ per formula unit, formation energy -3127 kJ/mol

MgMn6O6F6
Space group Pm (No. 6), 19 atoms in the conventional cell
Cell: a = 5.385 Å, b = 2.919 Å, c = 14.598 Å, β = 95.23 °
Mg ×1 at 0.5042 0.0000 0.5018
Mn ×1 at 0.9406 0.0000 0.9994
Mn ×1 at 0.1329 0.0000 0.2916
Mn ×1 at 0.8876 0.0000 0.7061
Mn ×1 at 0.5594 0.5000 0.1575
Mn ×1 at 0.0049 0.5000 0.4988
Mn ×1 at 0.4830 0.5000 0.8418
O ×1 at 0.8056 0.5000 0.9304
O ×1 at 0.7052 0.0000 0.0985
O ×1 at 0.5873 0.0000 0.7726
O ×1 at 0.1467 0.0000 0.4340
O ×1 at 0.4072 0.0000 0.2166
O ×1 at 0.8679 0.0000 0.5668
F ×1 at 0.8834 0.5000 0.2661
F ×1 at 0.3813 0.5000 0.5747
F ×1 at 0.3245 0.0000 0.9051
F ×1 at 0.1458 0.5000 0.0567
F ×1 at 0.6266 0.5000 0.4298
F ×1 at 0.1197 0.5000 0.7518
Volume 228.5 Å³ per formula unit, formation energy -4509 kJ/mol

MgMn6O5F7
Space group P1 (No. 1), 19 atoms in the conventional cell
Cell: a = 5.875 Å, b = 5.984 Å, c = 7.634 Å, α = 112.66 °, β = 97.10 °, γ = 108.41 °
Mg ×1 at 0.6532 0.4718 0.6707
Mn ×1 at 0.2966 0.6079 0.9007
Mn ×1 at 0.6779 0.9740 0.6529
Mn ×1 at 0.3526 0.0178 0.3301
Mn ×1 at 0.6280 0.3959 0.1327
Mn ×1 at 0.0230 0.5474 0.4843
Mn ×1 at 0.9890 0.0247 0.9937
O ×1 at 0.4382 0.1054 0.6009
O ×1 at 0.7365 0.1312 0.9298
O ×1 at 0.9035 0.8202 0.7112
O ×1 at 0.2498 0.9246 0.0591
O ×1 at 0.6242 0.3236 0.3765
F ×1 at 0.3819 0.6086 0.6406
F ×1 at 0.0556 0.7021 0.2866
F ×1 at 0.0486 0.2032 0.2783
F ×1 at 0.6100 0.7961 0.3687
F ×1 at 0.9494 0.3678 0.6921
F ×1 at 0.2735 0.3606 0.0202
F ×1 at 0.6712 0.6275 0.9542
Volume 225.6 Å³ per formula unit, formation energy -4696 kJ/mol

MgMn6O8F4
Space group P1 (No. 1), 19 atoms in the conventional cell
Cell: a = 4.997 Å, b = 5.348 Å, c = 8.645 Å, α = 82.76 °, β = 77.16 °, γ = 74.29 °
Mg ×1 at 0.5734 0.7374 0.0741
Mn ×1 at 0.9990 0.0455 0.9972
Mn ×1 at 0.0051 0.9692 0.3233
Mn ×1 at 0.0096 0.0010 0.6435
Mn ×1 at 0.4580 0.4725 0.8373
Mn ×1 at 0.4362 0.2549 0.2427
Mn ×1 at 0.6001 0.5905 0.5070
O ×1 at 0.2170 0.1011 0.1245
O ×1 at 0.2265 0.0705 0.4439
O ×1 at 0.6934 0.3614 0.0028
O ×1 at 0.7257 0.3203 0.6587
O ×1 at 0.2481 0.7135 0.9823
O ×1 at 0.2981 0.6881 0.6693
O ×1 at 0.7766 0.9250 0.1791
O ×1 at 0.8058 0.8449 0.5047
F ×1 at 0.2052 0.1859 0.8142
F ×1 at 0.7963 0.3867 0.3304
F ×1 at 0.3456 0.6338 0.2911
F ×1 at 0.7931 0.9108 0.8668
Volume 216.3 Å³ per formula unit, formation energy -4067 kJ/mol


## Lowest-energy products of mixtures of solids, 0 K

MnF4 + 2 LiF -> Li2MnF6   -1.06 ± 0.07 eV
TmI3 + ZnI2: no products of lower energy found


## Crystal structure (±0.03 eV/atom)

Mn6OF11
Space group Cm (No. 8), 36 atoms in the conventional cell
Cell: a = 9.349 Å, b = 6.851 Å, c = 7.468 Å, β = 109.34 °
Mn ×2 at 0.3340 0.0000 0.8306; neighbours 6 F at 2.06–2.14 Å
Mn ×2 at 0.6650 0.0000 0.6485; neighbours 1 O at 2.07 Å, 5 F at 2.09–2.32 Å
Mn ×2 at 0.3459 0.0000 0.3215; neighbours 1 O at 2.06 Å, 5 F at 2.09–2.16 Å
Mn ×2 at 0.6604 0.0000 0.1783; neighbours 1 O at 1.76 Å, 5 F at 1.99–2.07 Å
Mn ×2 at 0.0015 0.0000 0.5018; neighbours 6 F at 2.06–2.14 Å
Mn ×2 at 0.9949 0.0000 0.0108; neighbours 6 F at 2.08–2.16 Å
O ×2 at 0.5737 0.0000 0.3551; neighbours 3 Mn at 1.76–2.07 Å
F ×4 at 0.6663 0.3038 0.6708; neighbours 3 Mn at 2.09–2.12 Å
F ×4 at 0.3300 0.3108 0.3251; neighbours 3 Mn at 2.06–2.14 Å
F ×2 at 0.1099 0.0000 0.3024; neighbours 3 Mn at 2.06–2.16 Å
F ×2 at 0.4336 0.0000 0.6231; neighbours 3 Mn at 2.06–2.13 Å
F ×2 at 0.7569 0.0000 0.9781; neighbours 3 Mn at 1.99–2.32 Å
F ×2 at 0.9005 0.0000 0.7133; neighbours 3 Mn at 2.09 Å
F ×2 at 0.2258 0.0000 0.0302; neighbours 3 Mn at 2.06–2.12 Å
F ×4 at 0.5027 0.1919 0.0072; neighbours 3 Mn at 2.07–2.14 Å
Volume 225.7 Å³ per formula unit, formation energy -2.855 eV/atom


## Crystal structures (±1.5 kcal/mol per atom)

Mn3O5F
Space group Pmn2_1 (No. 31), 18 atoms in the conventional cell
Cell: a = 8.730 Å, b = 4.455 Å, c = 4.451 Å
Mn ×4 at 0.8251 0.2460 0.0106; neighbours 5 O at 1.84–1.93 Å, 1 F at 2.01 Å
Mn ×2 at 0.5000 0.2299 0.9801; neighbours 5 O at 1.83–1.90 Å, 1 F at 2.01 Å
O ×4 at 0.6643 0.0520 0.1958; neighbours 3 Mn at 1.84–1.93 Å
O ×2 at 0.0000 0.0630 0.1916; neighbours 3 Mn at 1.83–1.91 Å
O ×4 at 0.8352 0.5605 0.3070; neighbours 3 Mn at 1.88–1.93 Å
F ×2 at 0.5000 0.5473 0.3015; neighbours 3 Mn at 2.01 Å
Volume 86.6 Å³ per formula unit, formation energy −407 kcal/mol

U2Mo2C3
Space group C2/m (No. 12), 14 atoms in the conventional cell
Cell: a = 11.503 Å, b = 3.171 Å, c = 5.610 Å, β = 106.80 °
U ×4 at 0.1064 0.5000 0.8261; neighbours 5 C at 2.40–2.46 Å, 8 U at 3.17–4.76 Å, 7 Mo at 3.19–3.34 Å
Mo ×4 at 0.3455 0.5000 0.6297; neighbours 4 C at 2.11–2.16 Å, 4 Mo at 2.76–3.17 Å, 7 U at 3.19–3.34 Å
C ×2 at 0.0000 0.0000 0.5000; neighbours 2 Mo at 2.11 Å, 4 U at 2.46 Å
C ×4 at 0.2558 0.0000 0.7604; neighbours 3 Mo at 2.13–2.16 Å, 3 U at 2.40–2.44 Å
Volume 97.9 Å³ per formula unit, formation energy −48 kcal/mol

Li2CrCPO7
Space group P2_1 (No. 4), 24 atoms in the conventional cell
Cell: a = 4.949 Å, b = 6.276 Å, c = 8.185 Å, β = 95.95 °
Li ×2 at 0.7066 0.7562 0.0995; neighbours 4 O at 1.91–2.12 Å
Li ×2 at 0.2366 0.5372 0.2778; neighbours 5 O at 1.97–2.14 Å
Cr ×2 at 0.7054 0.2469 0.3233; neighbours 6 O at 1.94–2.04 Å
P ×2 at 0.7705 0.7502 0.4176; neighbours 4 O at 1.51–1.55 Å
C ×2 at 0.8280 0.2482 0.0468; neighbours 3 O at 1.25–1.31 Å
O ×2 at 0.5747 0.2452 0.0785; neighbours 1 C at 1.31 Å, 1 Li at 1.91 Å, 1 Cr at 2.04 Å
O ×2 at 0.0978 0.7208 0.0926; neighbours 1 C at 1.25 Å, 2 Li at 1.96 Å
O ×2 at 0.9972 0.2756 0.1769; neighbours 1 C at 1.30 Å, 1 Cr at 1.98 Å, 1 Li at 2.14 Å
O ×2 at 0.7089 0.9390 0.3011; neighbours 1 P at 1.53 Å, 1 Cr at 1.94 Å, 1 Li at 2.01 Å
O ×2 at 0.6633 0.5618 0.3076; neighbours 1 P at 1.55 Å, 1 Cr at 1.99 Å, 2 Li at 2.11–2.12 Å
O ×2 at 0.3664 0.2687 0.4264; neighbours 1 P at 1.51 Å, 1 Cr at 1.96 Å, 1 Li at 2.14 Å
O ×2 at 0.0789 0.7221 0.4610; neighbours 1 P at 1.54 Å, 1 Cr at 1.97 Å, 1 Li at 2.11 Å
Volume 126.4 Å³ per formula unit, formation energy −636 kcal/mol

LaGaO3
Space group Imma (No. 74), 20 atoms in the conventional cell
Cell: a = 5.455 Å, b = 7.717 Å, c = 5.520 Å
La ×4 at 0.0000 0.7500 0.5052; neighbours 12 O at 2.40–3.12 Å
Ga ×4 at 0.0000 0.5000 0.0000; neighbours 6 O at 1.96 Å
O ×8 at 0.2500 0.4615 0.2500; neighbours 2 Ga at 1.96 Å, 4 La at 2.52–2.97 Å
O ×4 at 0.5000 0.7500 0.4290; neighbours 2 Ga at 1.97 Å, 4 La at 2.40–3.12 Å
Volume 58.1 Å³ per formula unit, formation energy −356 kcal/mol

MnNi
Space group Pm-3m (No. 221), 2 atoms in the conventional cell
Cell: a = 2.926 Å
Mn ×1 at 0.5000 0.5000 0.5000; neighbours 8 Ni at 2.53 Å, 6 Mn at 2.93 Å
Ni ×1 at 0.0000 0.0000 0.0000; neighbours 8 Mn at 2.53 Å, 6 Ni at 2.93 Å
Volume 25.1 Å³ per formula unit, formation energy −9 kcal/mol

CsPbBr3
Space group Pm-3m (No. 221), 5 atoms in the conventional cell
Cell: a = 5.839 Å
Cs ×1 at 0.0000 0.0000 0.0000; neighbours 12 Br at 4.13 Å
Pb ×1 at 0.5000 0.5000 0.5000; neighbours 6 Br at 2.92 Å
Br ×3 at 0.5000 0.5000 0.0000; neighbours 2 Pb at 2.92 Å, 4 Cs at 4.13 Å
Volume 199.1 Å³ per formula unit, formation energy −159 kcal/mol

LaErAl4
Space group F-43m (No. 216), 24 atoms in the conventional cell
Cell: a = 7.955 Å
La ×4 at 0.2500 0.7500 0.7500; neighbours 12 Al at 3.30 Å, 4 Er at 3.44 Å
Er ×4 at 0.0000 0.0000 0.0000; neighbours 12 Al at 3.30 Å, 4 La at 3.44 Å
Al ×16 at 0.6252 0.3748 0.3748; neighbours 6 Al at 2.81 Å, 3 Er at 3.30 Å, 3 La at 3.30 Å
Volume 125.8 Å³ per formula unit, formation energy −73 kcal/mol

Ba2MgFe2B2P4O18
Space group P1 (No. 1), 29 atoms in the conventional cell
Cell: a = 5.277 Å, b = 8.141 Å, c = 9.072 Å, α = 85.47 °, β = 88.86 °, γ = 79.01 °
Ba ×1 at 0.2560 0.9014 0.2788; neighbours 9 O at 2.63–2.95 Å
Ba ×1 at 0.7584 0.1291 0.7050; neighbours 10 O at 2.70–3.61 Å
Mg ×1 at 0.2853 0.5656 0.5368; neighbours 5 O at 1.92–2.27 Å
Fe ×1 at 0.7093 0.2090 0.1598; neighbours 5 O at 1.91–2.19 Å
Fe ×1 at 0.3187 0.8000 0.8453; neighbours 5 O at 2.03–2.16 Å
B ×1 at 0.9377 0.5074 0.2305; neighbours 3 O at 1.29–1.44 Å
B ×1 at 0.0592 0.4991 0.7756; neighbours 3 O at 1.33–1.42 Å
P ×1 at 0.7487 0.7091 0.5792; neighbours 4 O at 1.51–1.61 Å
P ×1 at 0.2343 0.2694 0.4209; neighbours 4 O at 1.51–1.62 Å
P ×1 at 0.7915 0.8090 0.0648; neighbours 4 O at 1.51–1.60 Å
P ×1 at 0.2417 0.1966 0.9368; neighbours 4 O at 1.50–1.60 Å
O ×1 at 0.6005 0.8366 0.6766; neighbours 1 P at 1.51 Å, 1 Fe at 2.16 Å, 1 Ba at 2.70 Å
O ×1 at 0.4438 0.1753 0.3273; neighbours 1 P at 1.51 Å, 1 Fe at 2.08 Å, 1 Ba at 2.68 Å
O ×1 at 0.0206 0.1716 0.4492; neighbours 1 P at 1.51 Å, 2 Ba at 2.71–2.86 Å
O ×1 at 0.9891 0.7603 0.5093; neighbours 1 P at 1.52 Å, 1 Mg at 2.01 Å, 2 Ba at 2.79–3.61 Å
O ×1 at 0.8438 0.5373 0.6789; neighbours 1 B at 1.42 Å, 1 P at 1.61 Å, 1 Ba at 3.43 Å
O ×1 at 0.1308 0.4551 0.3428; neighbours 1 B at 1.44 Å, 1 P at 1.62 Å, 1 Mg at 2.27 Å
O ×1 at 0.5724 0.6636 0.4647; neighbours 1 P at 1.52 Å, 1 Mg at 1.92 Å, 1 Ba at 2.78 Å
O ×1 at 0.3446 0.3209 0.5618; neighbours 1 P at 1.53 Å, 1 Mg at 1.95 Å, 1 Ba at 2.72 Å
O ×1 at 0.9426 0.8482 0.9280; neighbours 1 P at 1.51 Å, 1 Fe at 2.08 Å, 1 Ba at 2.96 Å
O ×1 at 0.1055 0.1477 0.0757; neighbours 1 P at 1.50 Å, 1 Fe at 2.19 Å, 1 Ba at 2.63 Å
O ×1 at 0.5320 0.7653 0.0331; neighbours 1 P at 1.52 Å, 1 Fe at 2.03 Å, 1 Ba at 2.82 Å
O ×1 at 0.5058 0.2377 0.9583; neighbours 1 P at 1.51 Å, 1 Fe at 2.11 Å, 1 Ba at 2.75 Å
O ×1 at 0.7499 0.9481 0.1721; neighbours 1 P at 1.53 Å, 1 Fe at 2.09 Å, 2 Ba at 2.81–2.85 Å
O ×1 at 0.2609 0.0676 0.8204; neighbours 1 P at 1.54 Å, 1 Fe at 2.14 Å, 2 Ba at 2.81–2.92 Å
O ×1 at 0.9747 0.6614 0.1596; neighbours 1 B at 1.41 Å, 1 P at 1.60 Å, 1 Ba at 2.95 Å
O ×1 at 0.0466 0.3565 0.8648; neighbours 1 B at 1.37 Å, 1 P at 1.60 Å, 1 Ba at 3.07 Å
O ×1 at 0.7587 0.4279 0.1996; neighbours 1 B at 1.29 Å, 1 Fe at 1.91 Å
O ×1 at 0.2493 0.5858 0.7599; neighbours 1 B at 1.33 Å, 1 Mg at 2.05 Å, 1 Fe at 2.06 Å
Volume 381.4 Å³ per formula unit, formation energy −1793 kcal/mol